# Lowest-energy products of mixtures of solids, 0 K (computed, from a machine-learned potential)

4 IrBr3 + 3 Hf ⟶ 4 Ir + 3 HfBr4
Formation energies (eV): IrBr3 −1.48; Hf 0.00; Ir 0.00; HfBr4 −7.34.
ΔE = 4×(0.00) + 3×(−7.34) − 4×(−1.48) − 3×(0.00) = −16.10 ± 0.4 eV

NiS + SnS2: no products of lower energy found

MnS + In2S3 ⟶ MnIn2S4
Formation energies (eV): MnS −2.266; In2S3 −3.708; MnIn2S4 −6.125.
ΔE = 1×(−6.125) − 1×(−2.266) − 1×(−3.708) ≈ −0.15 ± 0.16 eV

3 PbF4 + 2 Ir ⟶ 2 IrF3 + 3 PbF2
Formation energies (eV): PbF4 −9.349; Ir 0.000; IrF3 −5.637; PbF2 −6.965.
ΔE = 2×(−5.637) + 3×(−6.965) − 3×(−9.349) − 2×(0.000) ≈ −4.12 ± 0.3 eV

TlF3 + BF3: no products of lower energy found

XeF4 + CoF3: no products of lower energy found